Mixtures of solids and their lowest-energy products at 0 K (computed, from a machine-learned potential)

Sb2S3 + 3 Ir2S3 ⟶ Ir3S8 + IrS2 + 2 IrSbS   -101 ± 40 kJ/mol
RhBr3 + GdBr3: no products of lower energy found
19 OsTe2 + 20 Ce ⟶ 19 Os + 2 Ce10Te19   -8004 ± 150 kJ/mol
Al2O3 + Li2O ⟶ 2 LiAlO2   -121 ± 13 kJ/mol
IrF3 + Lu ⟶ Ir + LuF3   -1139 ± 10 kJ/mol
Ta3N5 + 4 Cr ⟶ 2 Cr2N + 3 TaN   -151 ± 100 kJ/mol
RbF + Tl: no products of lower energy found
PrI3 + NbI5: no products of lower energy found
SrS + Na: no products of lower energy found
GdBr3 + GeBr4: no products of lower energy found